# Crystal structures (computed, ±0.04 eV/atom)

TmUTe4
Space group Imm2 (No. 44), 12 atoms in the conventional cell
Cell: a = 4.150 Å, b = 6.056 Å, c = 14.007 Å
Tm ×2 at 0.5000 0.5000 0.3605
U ×2 at 0.0000 0.0000 0.1368
Te ×2 at 0.5000 0.0000 0.2970
Te ×2 at 0.0000 0.5000 0.2062
Te ×4 at 0.0000 0.2504 0.4997
Volume 176.0 Å³ per formula unit, formation energy -1.228 eV/atom

---

TmUTe6
Space group Amm2 (No. 38), 16 atoms in the conventional cell
Cell: a = 4.318 Å, b = 4.315 Å, c = 24.956 Å
Tm ×2 at 0.0000 0.5000 0.3324
U ×2 at 0.5000 0.0000 0.1670
Te ×2 at 0.5000 0.5000 0.0712
Te ×2 at 0.0000 0.0000 0.4282
Te ×2 at 0.5000 0.0000 0.2954
Te ×2 at 0.0000 0.5000 0.2060
Te ×2 at 0.5000 0.5000 0.4285
Te ×2 at 0.0000 0.0000 0.0712
Volume 232.5 Å³ per formula unit, formation energy -0.943 eV/atom

---

YTmTe2
Space group P4/mmm (No. 123), 4 atoms in the conventional cell
Cell: a = 4.339 Å, c = 6.136 Å
Y ×1 at 0.5000 0.5000 0.0000
Tm ×1 at 0.0000 0.0000 0.5000
Te ×1 at 0.0000 0.0000 0.0000
Te ×1 at 0.5000 0.5000 0.5000
Volume 115.5 Å³ per formula unit, formation energy -1.557 eV/atom

---

UTe
Space group Pm-3m (No. 221), 2 atoms in the conventional cell
Cell: a = 3.748 Å
U ×1 at 0.0000 0.0000 0.0000
Te ×1 at 0.5000 0.5000 0.5000
Volume 52.7 Å³ per formula unit, formation energy -0.906 eV/atom